Relaxed crystal structures (computed, ±0.05 eV/atom)

### OsN2
Space group Amm2 (No. 38), 6 atoms in the conventional cell
Cell: a = 3.662 Å, b = 2.695 Å, c = 5.790 Å
Os ×2; neighbours 6 N at 2.10 Å, 2 Os at 2.70 Å
N ×4; neighbours 1 N at 1.37 Å, 3 Os at 2.10 Å
Volume 28.6 Å³ per formula unit, formation energy 1.045 eV/atom

### OsN
Space group Pmn2_1 (No. 31), 4 atoms in the conventional cell
Cell: a = 2.744 Å, b = 3.708 Å, c = 4.213 Å
Os ×2; neighbours 4 N at 1.99–2.08 Å
N ×2; neighbours 4 Os at 1.99–2.08 Å
Volume 21.4 Å³ per formula unit, formation energy 0.540 eV/atom

### OsN
Space group Cmc2_1 (No. 36), 16 atoms in the conventional cell
Cell: a = 2.733 Å, b = 12.566 Å, c = 4.804 Å
Os ×4; neighbours 2 N at 2.04 Å, 2 Os at 2.58 Å
Os ×4; neighbours 4 N at 2.05–2.16 Å
N ×4; neighbours 1 N at 1.41 Å, 3 Os at 2.04–2.06 Å
N ×4; neighbours 1 N at 1.41 Å, 3 Os at 2.05–2.16 Å
Volume 20.6 Å³ per formula unit, formation energy 0.703 eV/atom

### OsN2
Space group P6/mmm (No. 191), 3 atoms in the conventional cell
Cell: a = 2.782 Å, c = 4.953 Å
Os ×1; neighbours 2 N at 1.91 Å
N ×2; neighbours 1 N at 1.14 Å, 1 Os at 1.91 Å
Volume 33.2 Å³ per formula unit, formation energy 0.499 eV/atom

### OsN2
Space group Amm2 (No. 38), 6 atoms in the conventional cell
Cell: a = 3.780 Å, b = 3.181 Å, c = 4.740 Å
Os ×2; neighbours 6 N at 2.08–2.21 Å
N ×4; neighbours 1 N at 1.31 Å, 3 Os at 2.08–2.21 Å
Volume 28.5 Å³ per formula unit, formation energy 1.076 eV/atom

### OsN2
Space group Fm-3m (No. 225), 12 atoms in the conventional cell
Cell: a = 4.833 Å
Os ×4; neighbours 8 N at 2.09 Å
N ×8; neighbours 4 Os at 2.09 Å
Volume 28.2 Å³ per formula unit, formation energy 1.233 eV/atom
Same arrangement of atoms: HfO2, NiSi2, TiF2, Cs2Se